## Relaxed crystal structure (computed, machine-learned potential, ±0.03 eV per atom)

Li7Co3Mn2O12
Space group P1 (No. 1), 24 atoms in the conventional cell
Cell: a = 2.852 Å, b = 7.688 Å, c = 9.694 Å, α = 99.87 °, β = 90.05 °, γ = 100.63 °
Li ×1 at 0.0840 0.1620 0.7300; neighbours 6 O at 1.91–2.30 Å
Li ×1 at 0.2511 0.5028 0.2548; neighbours 6 O at 1.97–2.19 Å
Li ×1 at 0.4107 0.8204 0.7364; neighbours 6 O at 1.90–2.36 Å
Li ×1 at 0.5892 0.1748 0.2807; neighbours 6 O at 1.94–2.39 Å
Li ×1 at 0.7401 0.4772 0.7173; neighbours 5 O at 1.93–2.32 Å
Li ×1 at 0.9163 0.8368 0.2745; neighbours 6 O at 1.94–2.37 Å
Li ×1 at 0.1590 0.3226 0.5032; neighbours 6 O at 2.01–2.15 Å
Mn ×1 at 0.0039 0.0073 0.0039; neighbours 6 O at 1.83–1.97 Å
Mn ×1 at 0.6705 0.3418 0.9985; neighbours 6 O at 1.84–1.96 Å
Co ×1 at 0.3370 0.6741 0.9970; neighbours 6 O at 2.02–2.17 Å
Co ×1 at 0.5002 0.0034 0.5041; neighbours 6 O at 1.81–1.93 Å
Co ×1 at 0.8156 0.6305 0.4911; neighbours 6 O at 1.77–2.31 Å
O ×1 at 0.1286 0.2574 0.1052; neighbours 3 Mn at 1.93–1.97 Å, 3 Li at 2.15–2.39 Å
O ×1 at 0.2934 0.5857 0.6261; neighbours 4 Li at 1.90–2.13 Å, 2 Co at 2.00 Å
O ×1 at 0.4737 0.9455 0.1163; neighbours 2 Mn at 1.90 Å, 3 Li at 2.14–2.35 Å, 1 Co at 2.17 Å
O ×1 at 0.6129 0.2231 0.6149; neighbours 1 Co at 1.81 Å, 5 Li at 1.91–2.02 Å
O ×1 at 0.7834 0.5672 0.1079; neighbours 1 Mn at 1.84 Å, 2 Co at 2.03 Å, 3 Li at 2.13–2.37 Å
O ×1 at 0.9555 0.9235 0.6094; neighbours 3 Co at 1.90–2.31 Å, 3 Li at 1.97–2.13 Å
O ×1 at 0.0418 0.0716 0.3922; neighbours 2 Co at 1.90–1.93 Å, 4 Li at 1.94–2.03 Å
O ×1 at 0.1997 0.4016 0.8854; neighbours 2 Mn at 1.90 Å, 3 Li at 2.14–2.32 Å, 1 Co at 2.15 Å
O ×1 at 0.3814 0.7671 0.3902; neighbours 3 Co at 1.93–2.10 Å, 3 Li at 1.94–2.19 Å
O ×1 at 0.5463 0.0930 0.8979; neighbours 3 Mn at 1.93–1.96 Å, 3 Li at 2.29–2.36 Å
O ×1 at 0.7122 0.4242 0.3713; neighbours 1 Co at 1.77 Å, 5 Li at 1.94–2.15 Å
O ×1 at 0.8934 0.7866 0.8916; neighbours 1 Mn at 1.83 Å, 2 Co at 2.02 Å, 2 Li at 2.12 Å
Volume 205.7 Å³ per formula unit, formation energy −44.12 eV per formula unit

* * *

## Relaxed crystal structure (±5 kJ/mol per atom)

### KLiMnHP3O10
Space group P1 (No. 1), 34 atoms in the conventional cell
Cell: a = 7.061 Å, b = 7.264 Å, c = 9.233 Å, α = 69.27 °, β = 73.46 °, γ = 73.44 °
K ×1; neighbours 8 O at 2.63–3.37 Å
K ×1; neighbours 9 O at 2.68–3.51 Å
Li ×1; neighbours 3 O at 1.92–2.11 Å
Li ×1; neighbours 4 O at 1.99–2.08 Å
Mn ×1; neighbours 6 O at 2.14–2.24 Å
Mn ×1; neighbours 6 O at 2.01–2.42 Å
P ×1; neighbours 4 O at 1.50–1.64 Å
P ×1; neighbours 4 O at 1.51–1.65 Å
P ×1; neighbours 4 O at 1.48–1.59 Å
P ×1; neighbours 4 O at 1.48–1.58 Å
P ×1; neighbours 4 O at 1.49–1.60 Å
P ×1; neighbours 4 O at 1.49–1.61 Å
H ×1; neighbours 1 O at 1.00 Å
H ×1; neighbours 1 O at 1.01 Å
O ×1; neighbours 2 P at 1.57–1.64 Å
O ×1; neighbours 1 H at 1.00 Å, 1 P at 1.57 Å, 1 K at 2.83 Å
O ×1; neighbours 1 P at 1.51 Å, 1 Mn at 2.14 Å, 2 K at 2.73–3.51 Å
O ×1; neighbours 2 P at 1.57–1.65 Å
O ×1; neighbours 1 P at 1.54 Å, 2 Li at 1.99–2.11 Å, 1 Mn at 2.24 Å
O ×1; neighbours 1 P at 1.51 Å, 1 Mn at 2.19 Å, 1 K at 3.10 Å
O ×1; neighbours 1 P at 1.51 Å, 1 Mn at 2.11 Å, 1 K at 3.06 Å
O ×1; neighbours 1 P at 1.48 Å, 1 Mn at 2.24 Å, 2 K at 2.76–3.50 Å
O ×1; neighbours 1 P at 1.50 Å, 1 K at 2.63 Å
O ×1; neighbours 1 P at 1.49 Å, 1 Mn at 2.01 Å, 1 K at 2.65 Å
O ×1; neighbours 1 P at 1.51 Å, 1 Li at 1.94 Å, 1 Mn at 2.14 Å, 1 K at 2.82 Å
O ×1; neighbours 1 H at 1.01 Å, 1 P at 1.55 Å, 1 K at 2.68 Å
O ×1; neighbours 1 P at 1.48 Å, 1 Mn at 2.16 Å, 1 K at 2.85 Å
O ×1; neighbours 1 P at 1.50 Å, 1 Li at 1.92 Å, 1 Mn at 2.42 Å, 1 K at 3.30 Å
O ×1; neighbours 1 P at 1.49 Å, 1 Mn at 2.20 Å, 1 K at 2.82 Å
O ×1; neighbours 1 P at 1.50 Å, 1 Li at 2.08 Å, 1 Mn at 2.11 Å
O ×1; neighbours 2 P at 1.58–1.60 Å
O ×1; neighbours 1 P at 1.49 Å, 1 Mn at 2.24 Å, 2 K at 2.71–3.37 Å
O ×1; neighbours 1 P at 1.52 Å, 1 Li at 2.08 Å, 1 K at 2.77 Å
O ×1; neighbours 2 P at 1.59–1.61 Å, 1 Li at 2.08 Å
Volume 207.8 Å³ per formula unit, formation energy -3935 kJ/mol